## Crystal structures of SrCa7Mn7CrO20 (computed, ±7 meV/atom)

1) P1, 447.4 Å³ per formula unit, relative energy 0 meV/atom; a = 10.834 Å, b = 10.964 Å, c = 15.068 Å, α = 89.8 °, β = 89.9 °, γ = 89.1 °
   Sr: 8 to 10 O at 2.35–3.35 Å
   Ca: 7 to 10 O at 2.21–3.15 Å
   Mn: 4 to 6 O at 1.81–2.26 Å
   Cr: 4 to 6 O at 1.69–2.09 Å
   O: 0 to 2 Mn at 1.81–2.26 Å, 0 to 4 Ca at 2.21–3.15 Å, 0 to 2 Sr at 2.35–3.35 Å, 0 to 2 Cr at 1.69–2.09 Å

2) P1, 442.8 Å³ per formula unit, relative energy 13 meV/atom; a = 7.478 Å, b = 7.582 Å, c = 7.816 Å, α = 91.6 °, β = 90.8 °, γ = 91.1 °
   Sr: 10 O at 2.44–3.30 Å
   Ca: 7 to 9 O at 2.28–3.14 Å
   Mn: 5 to 6 O at 1.87–2.22 Å
   Cr: 3 O at 1.74–1.77 Å
   O: 0 to 1 Cr at 1.74–1.77 Å, 1 to 2 Mn at 1.87–2.22 Å, 1 to 4 Ca at 2.28–3.14 Å, 0 to 1 Sr at 2.44–3.30 Å

## Crystal structures of SrCa7Mn7CrO24

a) P1, 414.5 Å³ per formula unit, energy above the lowest 0 meV/atom; a = 10.525 Å, b = 10.573 Å, c = 14.900 Å, α = 90.0 °, β = 90.0 °, γ = 90.1 °
   Sr: 12 O at 2.39–3.07 Å
   Ca: 10 to 12 O at 2.30–3.15 Å
   Mn: 6 O at 1.86–1.93 Å
   Cr: 6 O at 1.86–1.96 Å
   O: 0 to 2 Cr at 1.86–1.96 Å, 1 to 4 Ca at 2.30–3.15 Å, 0 to 3 Sr at 2.39–3.07 Å, 0 to 2 Mn at 1.86–1.93 Å
b) P1, 414.5 Å³ per formula unit, energy above the lowest 1 meV/atom; a = 7.442 Å, b = 7.448 Å, c = 7.479 Å, α = 90.3 °, β = 90.0 °, γ = 90.0 °
   Sr: 12 O at 2.40–3.08 Å
   Ca: 11 to 12 O at 2.31–3.15 Å
   Mn: 6 O at 1.88–1.93 Å
   Cr: 6 O at 1.88–1.94 Å
   O: 0 to 1 Cr at 1.88–1.94 Å, 1 to 2 Mn at 1.88–1.93 Å, 0 to 1 Sr at 2.40–3.08 Å, 2 to 4 Ca at 2.31–3.15 Å

## Crystal structures of SrCa7Mn7TiO21 (±20 kJ/mol)

a) P1, 440.2 Å³ per formula unit, energy above the lowest 39.3 kJ/mol; a = 7.593 Å, b = 7.608 Å, c = 7.620 Å, α = 90.3 °, β = 90.0 °, γ = 90.2 °
   Sr: 10 O at 2.49–3.23 Å
   Ca: 8 to 10 O at 2.25–3.14 Å
   Ti: 4 O at 1.78 Å
   Mn: 5 to 6 O at 1.85–2.36 Å
   O: 0 to 1 Ti at 1.78 Å, 1 to 2 Mn at 1.85–2.36 Å, 1 to 4 Ca at 2.25–3.14 Å, 0 to 1 Sr at 2.49–3.23 Å

b) P1, 439.1 Å³ per formula unit, energy above the lowest 0.0 kJ/mol; a = 10.784 Å, b = 10.807 Å, c = 15.071 Å, α = 90.2 °, β = 90.3 °, γ = 90.9 °
   Sr: 8 to 11 O at 2.32–3.36 Å
   Ca: 7 to 12 O at 2.23–3.15 Å
   Ti: 4 to 6 O at 1.77–2.58 Å
   Mn: 4 to 6 O at 1.82–2.30 Å
   O: 0 to 2 Mn at 1.82–2.30 Å, 0 to 4 Ca at 2.23–3.15 Å, 0 to 2 Sr at 2.32–3.36 Å, 0 to 2 Ti at 1.77–2.58 Å